## Crystal structures (calculated, ±0.05 eV per atom)

### Mn4AsP3
Space group Pm (No. 6), 8 atoms in the conventional cell
Cell: a = 5.306 Å, b = 3.244 Å, c = 5.887 Å, β = 90.04 °
Mn ×1 at 0.5025 0.5000 0.6906
Mn ×1 at 0.0091 0.5000 0.7990
Mn ×1 at 0.4896 0.0000 0.3149
Mn ×1 at 0.0061 0.0000 0.1979
As ×1 at 0.6889 0.5000 0.0742
P ×1 at 0.1878 0.5000 0.4285
P ×1 at 0.3058 0.0000 0.9229
P ×1 at 0.8104 0.0000 0.5720
Volume 101.3 Å³ per formula unit, formation energy -4.10 eV per formula unit

### MnPd2As
Space group Fm-3m (No. 225), 16 atoms in the conventional cell
Cell: a = 6.219 Å
Mn ×4 at 0.5000 0.0000 0.0000
As ×4 at 0.0000 0.5000 0.5000
Pd ×8 at 0.2500 0.7500 0.2500
Volume 60.1 Å³ per formula unit, formation energy -1.58 eV per formula unit
Same arrangement of atoms: ZrAu2Al, Lu2OsCd, Ti2RuRh, Sc2TcGa

### Pr4Mn2As5
Space group P-3m1 (No. 164), 11 atoms in the conventional cell
Cell: a = 4.236 Å, c = 17.332 Å
Pr ×2 at 0.6667 0.3333 0.4010
Pr ×2 at 0.0000 0.0000 0.2040
Mn ×2 at 0.6667 0.3333 0.9496
As ×2 at 0.6667 0.3333 0.0975
As ×2 at 0.6667 0.3333 0.7003
As ×1 at 0.0000 0.0000 0.5000
Volume 269.3 Å³ per formula unit, formation energy -14.94 eV per formula unit

### RbMnAs
Space group C2/m (No. 12), 12 atoms in the conventional cell
Cell: a = 6.298 Å, b = 6.298 Å, c = 8.046 Å, β = 90.19 °
Rb ×4 at 0.7512 0.5000 0.3556
Mn ×4 at 0.5000 0.7501 0.0000
As ×4 at 0.7508 0.0000 0.1775
Volume 79.8 Å³ per formula unit, formation energy -1.77 eV per formula unit